Relaxed crystal structures (calculated, ±0.05 eV/atom)

Ga3Pb
Space group Fm-3m (No. 225), 16 atoms in the conventional cell
Cell: a = 7.042 Å
Ga ×8 at 0.2500 0.7500 0.7500; neighbours 4 Ga at 3.05 Å, 4 Pb at 3.05 Å
Ga ×4 at 0.0000 0.0000 0.5000; neighbours 8 Ga at 3.05 Å
Pb ×4 at 0.0000 0.5000 0.5000; neighbours 8 Ga at 3.05 Å
Volume 87.3 Å³ per formula unit, formation energy 0.134 eV/atom

PbGa2Se4
Space group Cccm (No. 66), 28 atoms in the conventional cell
Cell: a = 6.249 Å, b = 10.656 Å, c = 10.719 Å
Ga ×8 at 0.5016 0.7381 0.0000; neighbours 4 Se at 2.39–2.45 Å
Pb ×4 at 0.5000 0.0000 0.2500; neighbours 8 Se at 3.16–3.20 Å
Se ×8 at 0.2665 0.9222 0.0000; neighbours 2 Ga at 2.39–2.45 Å, 2 Pb at 3.16 Å
Se ×8 at 0.2500 0.7500 0.3273; neighbours 2 Ga at 2.42 Å, 2 Pb at 3.20 Å
Volume 178.5 Å³ per formula unit, formation energy -0.678 eV/atom

Relaxed crystal structures (±1.2 kcal/mol per atom)

### Ga6PbTe10
Space group P3_221 (No. 154), 102 atoms in the conventional cell
Cell: a = 14.410 Å, c = 17.677 Å
Ga ×6 at 0.0741 0.9888 0.4140; neighbours 4 Te at 2.60–2.66 Å
Ga ×6 at 0.2199 0.1442 0.7362; neighbours 4 Te at 2.62–2.65 Å
Ga ×6 at 0.5216 0.4062 0.7322; neighbours 4 Te at 2.62–2.67 Å
Ga ×6 at 0.8123 0.5559 0.5920; neighbours 4 Te at 2.58–2.68 Å
Ga ×6 at 0.7500 0.3240 0.7487; neighbours 4 Te at 2.56–2.71 Å
Ga ×6 at 0.2522 0.5940 0.4158; neighbours 4 Te at 2.59–2.66 Å
Te ×6 at 0.0328 0.1363 0.7297; neighbours 3 Ga at 2.64–2.66 Å
Te ×3 at 0.0000 0.8418 0.8333; neighbours 2 Ga at 2.60 Å, 2 Pb at 3.39 Å
Te ×6 at 0.3300 0.3319 0.6670; neighbours 3 Ga at 2.65–2.68 Å
Te ×6 at 0.2792 0.1499 0.8770; neighbours 2 Ga at 2.60–2.62 Å, 1 Pb at 3.26 Å
Te ×3 at 0.2497 0.0000 0.6667; neighbours 2 Ga at 2.63 Å, 2 Pb at 3.38 Å
Te ×6 at 0.0581 0.5400 0.4594; neighbours 2 Ga at 2.62 Å, 1 Pb at 3.13 Å
Te ×6 at 0.6582 0.5775 0.6565; neighbours 2 Ga at 2.63–2.65 Å, 1 Pb at 3.15 Å
Te ×6 at 0.5355 0.2318 0.7285; neighbours 3 Ga at 2.62–2.71 Å
Te ×6 at 0.3409 0.5091 0.4967; neighbours 2 Ga at 2.59 Å, 1 Pb at 3.30 Å
Te ×6 at 0.4354 0.6312 0.7297; neighbours 3 Ga at 2.65–2.66 Å
Te ×6 at 0.7881 0.1747 0.7860; neighbours 2 Ga at 2.56–2.58 Å
Pb ×6 at 0.2638 0.9199 0.8441; neighbours 6 Te at 3.13–3.39 Å
Volume 529.8 Å³ per formula unit, formation energy -161 kcal/mol

### PdGa
Space group R-3m (No. 166), 6 atoms in the conventional cell
Cell: a = 2.921 Å, c = 11.926 Å
Ga ×3 at 0.3333 0.6667 0.6667; neighbours 6 Pd at 2.61 Å, 6 Ga at 2.92 Å
Pd ×3 at 0.0000 0.0000 0.5000; neighbours 6 Ga at 2.61 Å, 6 Pd at 2.92 Å
Volume 29.4 Å³ per formula unit, formation energy -29 kcal/mol
Same arrangement of atoms: NiAl

### Pd13Ga5
Space group C2/m (No. 12), 36 atoms in the conventional cell
Cell: a = 24.137 Å, b = 4.028 Å, c = 5.415 Å, β = 102.61 °
Ga ×2 at 0.0000 0.0000 0.0000; neighbours 12 Pd at 2.52–3.08 Å
Ga ×4 at 0.1059 0.0000 0.6442; neighbours 10 Pd at 2.49–2.85 Å
Ga ×4 at 0.3237 0.0000 0.6853; neighbours 10 Pd at 2.56–2.89 Å
Pd ×2 at 0.5000 0.5000 0.5000; neighbours 4 Ga at 2.51–2.71 Å, 8 Pd at 2.81 Å
Pd ×4 at 0.1129 0.0000 0.1248; neighbours 5 Ga at 2.57–2.85 Å, 8 Pd at 2.72–3.10 Å
Pd ×4 at 0.2129 0.0000 0.5939; neighbours 4 Ga at 2.56–2.66 Å, 9 Pd at 2.70–3.10 Å
Pd ×4 at 0.2247 0.0000 0.1092; neighbours 2 Ga at 2.69 Å, 10 Pd at 2.70–2.80 Å
Pd ×4 at 0.3395 0.0000 0.1713; neighbours 4 Ga at 2.49–2.89 Å, 9 Pd at 2.72–2.96 Å
Pd ×4 at 0.4300 0.0000 0.6282; neighbours 5 Ga at 2.54–3.08 Å, 8 Pd at 2.74–2.92 Å
Pd ×4 at 0.4546 0.0000 0.1522; neighbours 4 Ga at 2.52–2.85 Å, 9 Pd at 2.77–3.02 Å
Volume 256.9 Å³ per formula unit, formation energy -260 kcal/mol